Crystal structures (calculated, machine-learned potential, ±0.05 eV per atom)

LiHSbPO5
Space group P1 (No. 1), 18 atoms in the conventional cell
Cell: a = 4.933 Å, b = 5.663 Å, c = 8.205 Å, α = 107.49 °, β = 98.61 °, γ = 91.49 °
Li ×1 at 0.9565 0.2621 0.6407; neighbours 4 O at 1.91–2.07 Å
Li ×1 at 0.9845 0.6387 0.2099; neighbours 4 O at 1.85–2.13 Å
Sb ×1 at 0.4726 0.5280 0.5127; neighbours 5 O at 1.96–2.31 Å
Sb ×1 at 0.0537 0.9937 0.0005; neighbours 5 O at 1.95–2.43 Å
P ×1 at 0.5932 0.9147 0.2897; neighbours 4 O at 1.52–1.56 Å
P ×1 at 0.4748 0.1328 0.7862; neighbours 4 O at 1.53 Å
H ×1 at 0.9011 0.2624 0.2579; neighbours 1 O at 0.98 Å
H ×1 at 0.9424 0.7047 0.6430; neighbours 1 O at 0.97 Å
O ×1 at 0.8264 0.5846 0.6689; neighbours 1 H at 0.97 Å, 1 Li at 1.91 Å, 1 Sb at 1.96 Å
O ×1 at 0.7050 0.1815 0.4020; neighbours 1 P at 1.55 Å, 1 Li at 2.07 Å, 1 Sb at 2.31 Å
O ×1 at 0.3613 0.3065 0.6850; neighbours 1 P at 1.53 Å, 1 Li at 1.97 Å, 1 Sb at 2.27 Å
O ×1 at 0.7164 0.8422 0.1230; neighbours 1 P at 1.53 Å, 1 Li at 1.97 Å, 1 Sb at 2.34 Å
O ×1 at 0.2801 0.8911 0.2523; neighbours 1 P at 1.52 Å, 1 Li at 1.93 Å, 1 Sb at 2.43 Å
O ×1 at 0.7914 0.1449 0.8109; neighbours 1 P at 1.54 Å, 1 Li at 1.98 Å, 1 Sb at 2.25 Å
O ×1 at 0.3771 0.2083 0.9636; neighbours 1 P at 1.54 Å, 1 Sb at 2.09 Å
O ×1 at 0.7065 0.7357 0.3913; neighbours 1 P at 1.56 Å, 1 Li at 2.13 Å, 1 Sb at 2.16 Å
O ×1 at 0.3507 0.8656 0.6860; neighbours 1 P at 1.55 Å, 1 Sb at 2.17 Å
O ×1 at 0.0063 0.3025 0.1763; neighbours 1 H at 0.98 Å, 1 Li at 1.85 Å, 1 Sb at 1.95 Å
Volume 107.8 Å³ per formula unit, formation energy −18.16 eV per formula unit

Li8CrFe3O12
Space group P1 (No. 1), 24 atoms in the conventional cell
Cell: a = 4.840 Å, b = 4.899 Å, c = 8.411 Å, α = 88.44 °, β = 88.81 °, γ = 88.45 °
Li ×1 at 0.9984 0.5068 0.7678; neighbours 6 O at 2.05–2.20 Å
Li ×1 at 0.0188 0.4936 0.0820; neighbours 6 O at 2.02–2.20 Å
Li ×1 at 0.0009 0.0048 0.7424; neighbours 6 O at 2.01–2.12 Å
Li ×1 at 0.0000 0.0103 0.4359; neighbours 6 O at 1.97–2.16 Å
Li ×1 at 0.5040 0.4946 0.9360; neighbours 6 O at 2.01–2.09 Å
Li ×1 at 0.5051 0.4968 0.2503; neighbours 6 O at 2.00–2.31 Å
Li ×1 at 0.4942 0.0100 0.5797; neighbours 6 O at 2.03–2.17 Å
Li ×1 at 0.4828 0.9925 0.2694; neighbours 6 O at 2.05–2.17 Å
Cr ×1 at 0.9774 0.9955 0.1015; neighbours 6 O at 1.76–2.01 Å
Fe ×1 at 0.0079 0.5147 0.4234; neighbours 6 O at 1.84–2.26 Å
Fe ×1 at 0.4980 0.5112 0.6022; neighbours 6 O at 1.90–2.09 Å
Fe ×1 at 0.4949 0.9972 0.9128; neighbours 6 O at 1.84–1.96 Å
O ×1 at 0.8495 0.2280 0.2430; neighbours 1 Cr at 1.76 Å, 4 Li at 2.03–2.15 Å, 1 Fe at 2.26 Å
O ×1 at 0.8373 0.2875 0.5782; neighbours 2 Fe at 1.88–1.96 Å, 4 Li at 1.97–2.17 Å
O ×1 at 0.8097 0.2101 0.9281; neighbours 1 Fe at 1.88 Å, 1 Cr at 1.95 Å, 4 Li at 2.01–2.20 Å
O ×1 at 0.6834 0.7733 0.0764; neighbours 1 Cr at 1.83 Å, 1 Fe at 1.96 Å, 4 Li at 2.05–2.17 Å
O ×1 at 0.6878 0.7254 0.4248; neighbours 2 Fe at 1.84–2.02 Å, 4 Li at 2.07–2.12 Å
O ×1 at 0.6500 0.7647 0.7646; neighbours 2 Fe at 1.85–2.03 Å, 4 Li at 2.06–2.09 Å
O ×1 at 0.3524 0.2410 0.7641; neighbours 2 Fe at 1.84–2.00 Å, 4 Li at 2.04–2.12 Å
O ×1 at 0.3170 0.2861 0.4260; neighbours 2 Fe at 1.84–2.09 Å, 4 Li at 2.00–2.11 Å
O ×1 at 0.3184 0.1986 0.0769; neighbours 1 Fe at 1.89 Å, 1 Cr at 1.95 Å, 4 Li at 2.02–2.31 Å
O ×1 at 0.1875 0.7830 0.9344; neighbours 1 Fe at 1.85 Å, 1 Cr at 2.01 Å, 4 Li at 2.04–2.20 Å
O ×1 at 0.1752 0.7404 0.5885; neighbours 2 Fe at 1.90–2.00 Å, 4 Li at 2.00–2.06 Å
O ×1 at 0.1491 0.7340 0.2552; neighbours 1 Fe at 1.88 Å, 1 Cr at 1.97 Å, 4 Li at 2.02–2.16 Å
Volume 199.3 Å³ per formula unit, formation energy −45.52 eV per formula unit